Mn3Ni9Ga4 polymorphs (computed, ±2 kcal/mol)

1) Pm-3m, 190.8 Å³ per formula unit, energy above the lowest 0.2 kcal/mol
   Mn: 8 Ni at 2.51 Å, 6 Ga at 2.88 Å
   Ga: 8 Ni at 2.53 Å, 6 Mn at 2.88 Å
   Ga: 10 Ni at 2.48–2.88 Å, 4 Mn at 2.88 Å
   Ni: 7 Ni at 2.45–2.92 Å, 4 Ga at 2.48–2.53 Å, 3 Mn at 2.51 Å
   Ni: 8 Ni at 2.45 Å, 6 Ga at 2.88 Å
2) P4/mmm, 190.6 Å³ per formula unit, energy above the lowest 0.0 kcal/mol
   Mn: 8 Ni at 2.52 Å, 6 Ga at 2.74–3.18 Å
   Mn: 8 Ni at 2.52 Å, 6 Ga at 2.74–3.18 Å
   Ga: 8 Ni at 2.54 Å, 6 Mn at 2.74–3.18 Å
   Ga: 10 Ni at 2.49–2.74 Å, 4 Mn at 2.74–3.18 Å
   Ga: 8 Ni at 2.49 Å, 4 Mn at 2.74 Å
   Ni: 5 Ni at 2.47–2.78 Å, 4 Ga at 2.49–2.54 Å, 3 Mn at 2.52 Å
   Ni: 8 Ni at 2.47 Å, 4 Ga at 2.74 Å

Mn3O4 polymorphs (±5 kJ/mol)

a) Pmc2_1, 83.6 Å³ per formula unit, relative energy 131.8 kJ/mol
   Mn: 5 to 7 O at 1.87–2.52 Å, 0 to 1 Mn at 2.75 Å
   O: 4 to 5 Mn at 1.87–2.52 Å

b) P2_1, 84.2 Å³ per formula unit, relative energy 124.4 kJ/mol
   Mn: 5 to 6 O at 1.86–2.39 Å, 0 to 2 Mn at 2.74–2.77 Å
   O: 3 to 5 Mn at 1.86–2.39 Å

c) I4_1/amd, 77.8 Å³ per formula unit, relative energy 0.0 kJ/mol
   Mn: 4 to 6 O at 1.93–2.26 Å
   O: 4 Mn at 1.93–2.26 Å

Mn3O5F polymorphs (±6 kJ/mol)

A) Pmn2_1, 86.6 Å³ per formula unit, energy above the lowest 4.2 kJ/mol; a = 2.921 Å, b = 4.446 Å, c = 13.338 Å
   Mn: 4 to 6 O at 1.85–1.92 Å, 0 to 2 F at 2.03 Å
   O: 3 Mn at 1.85–1.92 Å
   F: 3 Mn at 2.03 Å

B) C2/m, 86.7 Å³ per formula unit, energy above the lowest 2.6 kJ/mol; a = 8.700 Å, b = 6.198 Å, c = 7.001 Å, β = 113.3 °
   Mn: 4 to 6 O at 1.82–1.95 Å, 0 to 2 F at 1.96–2.07 Å
   O: 3 Mn at 1.82–1.95 Å
   F: 3 Mn at 1.96–2.07 Å

C) P2/m, 86.6 Å³ per formula unit, energy above the lowest 4.4 kJ/mol; a = 4.448 Å, b = 2.920 Å, c = 13.346 Å, β = 92.0 °
   Mn: 4 to 6 O at 1.86–1.92 Å, 0 to 2 F at 2.03 Å
   O: 3 Mn at 1.86–1.92 Å
   F: 3 Mn at 2.03 Å

D) P2_1, 86.7 Å³ per formula unit, energy above the lowest 9.7 kJ/mol; a = 5.362 Å, b = 4.447 Å, c = 7.288 Å, β = 93.5 °
   Mn: 5 O at 1.79–1.97 Å, 1 F at 1.95–2.08 Å
   O: 3 Mn at 1.79–1.97 Å
   F: 3 Mn at 1.95–2.08 Å

E) C2/m, 86.9 Å³ per formula unit, energy above the lowest 0.6 kJ/mol; a = 8.659 Å, b = 6.186 Å, c = 7.072 Å, β = 113.4 °
   Mn: 4 to 6 O at 1.80–2.03 Å, 0 to 2 F at 1.91–2.03 Å, 0 to 1 Mn at 2.78 Å
   O: 3 Mn at 1.80–2.03 Å
   F: 3 Mn at 1.91–2.03 Å

F) Cm, 87.1 Å³ per formula unit, energy above the lowest 0.0 kJ/mol; a = 8.632 Å, b = 6.174 Å, c = 7.116 Å, β = 113.3 °
   Mn: 4 to 6 O at 1.80–2.05 Å, 0 to 2 F at 1.94–2.18 Å, 0 to 1 Mn at 2.77 Å
   O: 3 Mn at 1.80–2.05 Å
   F: 3 Mn at 1.94–2.18 Å

Mn3OF6 polymorphs (±1.5 kcal/mol)

1) P-1, 129.1 Å³ per formula unit, relative energy 7.8 kcal/mol; a = 5.494 Å, b = 6.619 Å, c = 7.602 Å, α = 72.5 °, β = 78.6 °, γ = 89.1 °
   Mn: 1 O at 1.83–2.15 Å, 5 F at 1.86–2.25 Å
   O: 3 Mn at 1.83–2.15 Å
   F: 2 to 3 Mn at 1.86–2.25 Å

2) P1, 120.3 Å³ per formula unit, relative energy 0.0 kcal/mol; a = 4.702 Å, b = 10.023 Å, c = 11.397 Å, α = 113.5 °, β = 101.2 °, γ = 90.2 °
   Mn: 4 to 6 F at 1.83–2.58 Å, 0 to 2 O at 1.80–2.21 Å
   O: 3 Mn at 1.80–2.21 Å
   F: 2 to 3 Mn at 1.83–2.58 Å

Mn3P2O8 polymorphs (±8 kJ/mol)

1) P2_1/c, 153.6 Å³ per formula unit, energy above the lowest 8.2 kJ/mol; a = 8.714 Å, b = 11.451 Å, c = 6.232 Å, β = 98.9 °
   Mn: 5 to 6 O at 2.00–2.47 Å
   P: 4 O at 1.53 Å
   O: 1 P at 1.53 Å, 2 Mn at 2.00–2.47 Å

2) P2_1/c, 154.6 Å³ per formula unit, energy above the lowest 0.3 kJ/mol; a = 5.231 Å, b = 6.653 Å, c = 9.917 Å, β = 116.4 °
   Mn: 5 to 6 O at 2.09–2.31 Å
   P: 4 O at 1.53 Å
   O: 1 P at 1.53 Å, 2 Mn at 2.09–2.31 Å

3) P2_1/c, 154.1 Å³ per formula unit, energy above the lowest 0.5 kJ/mol; a = 8.925 Å, b = 10.021 Å, c = 21.423 Å, β = 105.2 °
   Mn: 5 to 6 O at 2.02–2.41 Å
   P: 4 O at 1.52–1.55 Å
   O: 1 P at 1.52–1.55 Å, 2 Mn at 2.02–2.41 Å

4) P2_1/c, 157.4 Å³ per formula unit, energy above the lowest 0.0 kJ/mol; a = 6.140 Å, b = 4.867 Å, c = 10.537 Å, β = 90.7 °
   Mn: 6 O at 2.09–2.38 Å
   P: 4 O at 1.53–1.57 Å
   O: 1 P at 1.53–1.57 Å, 2 to 3 Mn at 2.09–2.38 Å

Mn3P4O14 polymorphs (±14 kJ/mol)

1) P2_1/c, 272.9 Å³ per formula unit, energy above the lowest 8.5 kJ/mol; a = 10.204 Å, b = 8.711 Å, c = 15.555 Å, β = 127.9 °
   Mn: 6 O at 1.86–2.42 Å
   P: 4 O at 1.46–1.60 Å
   O: 1 to 2 P at 1.46–1.60 Å, 0 to 2 Mn at 1.86–2.42 Å
2) P2_1/c, 248.0 Å³ per formula unit, energy above the lowest 0.0 kJ/mol; a = 7.001 Å, b = 8.067 Å, c = 9.348 Å, β = 110.0 °
   Mn: 6 O at 1.86–2.32 Å
   P: 4 O at 1.48–1.60 Å
   O: 1 to 2 P at 1.48–1.60 Å, 0 to 2 Mn at 1.86–2.32 Å
3) P1, 261.7 Å³ per formula unit, energy above the lowest 90.4 kJ/mol; a = 5.732 Å, b = 6.640 Å, c = 7.476 Å, α = 79.2 °, β = 75.5 °, γ = 73.2 °
   Mn: 5 O at 1.85–2.38 Å
   P: 4 O at 1.48–1.60 Å
   O: 1 to 2 P at 1.48–1.60 Å, 0 to 2 Mn at 1.85–2.38 Å
4) P-1, 260.2 Å³ per formula unit, energy above the lowest 72.2 kJ/mol; a = 7.234 Å, b = 8.202 Å, c = 9.856 Å, α = 107.6 °, β = 95.2 °, γ = 107.6 °
   Mn: 5 O at 1.85–2.24 Å
   P: 4 O at 1.49–1.60 Å
   O: 1 to 2 P at 1.49–1.60 Å, 0 to 2 Mn at 1.85–2.24 Å